Polymorphs of Li2AuTl (computed, ±3 kJ/mol)

1) F-43m, 69.1 Å³ per formula unit, energy above the lowest 0.0 kJ/mol
   Li: 4 Au at 2.82 Å, 4 Li at 2.82 Å, 6 Tl at 3.26 Å
   Li: 4 Li at 2.82 Å, 4 Tl at 2.82 Å, 6 Au at 3.26 Å
   Tl: 10 Li at 2.82–3.26 Å, 4 Au at 2.82 Å
   Au: 4 Tl at 2.82 Å, 10 Li at 2.82–3.26 Å
2) Fm-3m, 64.2 Å³ per formula unit, energy above the lowest 1.5 kJ/mol
   Li: 4 Tl at 2.75 Å, 4 Au at 2.75 Å, 6 Li at 3.18 Å
   Tl: 8 Li at 2.75 Å, 6 Au at 3.18 Å
   Au: 8 Li at 2.75 Å, 6 Tl at 3.18 Å

Polymorphs of Li2BaNiO3 (±5 kJ/mol)

A) Pnma, 93.3 Å³ per formula unit, energy above the lowest 1.2 kJ/mol; a = 7.953 Å, b = 6.752 Å, c = 6.949 Å
   Ba: 7 O at 2.52–3.16 Å
   Li: 4 O at 1.91–2.23 Å
   Ni: 3 O at 1.83–1.85 Å
   O: 1 Ni at 1.83–1.85 Å, 2 to 4 Li at 1.91–2.23 Å, 1 to 3 Ba at 2.52–3.16 Å
B) P2_1/c, 94.3 Å³ per formula unit, energy above the lowest 0.0 kJ/mol; a = 5.339 Å, b = 13.434 Å, c = 11.158 Å, β = 109.6 °
   Ba: 7 to 8 O at 2.58–3.41 Å
   Li: 3 to 4 O at 1.89–2.24 Å
   Ni: 3 O at 1.82–1.85 Å
   O: 1 Ni at 1.82–1.85 Å, 1 to 4 Li at 1.89–2.24 Å, 1 to 4 Ba at 2.58–3.41 Å